Crystal structures (computed, ±5 kJ/mol per atom)

### YZrCo6
Space group R3m (No. 160), 72 atoms in the conventional cell
Cell: a = 4.881 Å, c = 48.583 Å
Y ×3 at 0.0000 0.0000 0.5693; neighbours 12 Co at 2.84–3.14 Å, 3 Y at 3.12 Å, 1 Zr at 3.41 Å
Y ×3 at 0.6667 0.3333 0.4038; neighbours 12 Co at 2.83–3.02 Å, 4 Zr at 3.13–3.40 Å
Y ×3 at 0.3333 0.6667 0.5970; neighbours 12 Co at 2.84–3.14 Å, 3 Y at 3.12 Å, 1 Zr at 3.41 Å
Zr ×3 at 0.0000 0.0000 0.4316; neighbours 12 Co at 2.77–3.11 Å, 3 Y at 3.13 Å, 1 Zr at 3.28 Å
Zr ×3 at 0.6667 0.3333 0.3339; neighbours 18 Co at 2.82–3.14 Å, 2 Y at 3.40–3.41 Å
Zr ×3 at 0.0000 0.0000 0.4991; neighbours 18 Co at 2.82–3.13 Å, 1 Zr at 3.28 Å, 1 Y at 3.41 Å
Co ×9 at 0.4999 0.5001 0.5393; neighbours 7 Co at 2.40–2.56 Å, 3 Y at 2.84–3.14 Å, 2 Zr at 3.13 Å
Co ×9 at 0.1654 0.8346 0.3745; neighbours 7 Co at 2.41–2.50 Å, 2 Y at 2.83 Å, 3 Zr at 3.11–3.14 Å
Co ×9 at 0.8335 0.1665 0.6271; neighbours 7 Co at 2.40–2.56 Å, 3 Y at 2.84–3.14 Å, 2 Zr at 3.12 Å
Co ×9 at 0.5005 0.4995 0.4587; neighbours 7 Co at 2.41–2.48 Å, 4 Zr at 2.77–3.13 Å, 1 Y at 3.02 Å
Co ×3 at 0.3333 0.6667 0.3344; neighbours 9 Co at 2.41–2.82 Å, 3 Zr at 2.82 Å
Co ×3 at 0.6667 0.3333 0.4992; neighbours 9 Co at 2.40–2.82 Å, 3 Zr at 2.82 Å
Co ×3 at 0.3333 0.6667 0.4988; neighbours 9 Co at 2.41–2.82 Å, 3 Zr at 2.82 Å
Co ×3 at 0.0000 0.0000 0.3338; neighbours 9 Co at 2.40–2.82 Å, 3 Zr at 2.82 Å
Co ×3 at 0.6667 0.3333 0.5832; neighbours 6 Co at 2.56 Å, 6 Y at 2.90 Å
Co ×3 at 0.3333 0.6667 0.4168; neighbours 6 Co at 2.48–2.50 Å, 3 Y at 2.89 Å, 3 Zr at 2.91 Å
Volume 111.4 Å³ per formula unit, formation energy -140 kJ/mol

---

### Li2Ge4O9
Space group Pca2_1 (No. 29), 60 atoms in the conventional cell
Cell: a = 15.802 Å, b = 4.608 Å, c = 9.272 Å
Li ×4 at 0.2342 0.4431 0.5335; neighbours 5 O at 1.88–2.09 Å
Li ×4 at 0.0196 0.5907 0.7261; neighbours 3 O at 1.93–2.08 Å
Ge ×4 at 0.3437 0.4824 0.7645; neighbours 6 O at 1.85–1.89 Å
Ge ×4 at 0.2039 0.9877 0.7659; neighbours 4 O at 1.73–1.78 Å
Ge ×4 at 0.0985 0.9986 0.4746; neighbours 4 O at 1.72–1.78 Å
Ge ×4 at 0.9058 0.0239 0.5548; neighbours 4 O at 1.73–1.78 Å
O ×4 at 0.3388 0.7068 0.9294; neighbours 2 Ge at 1.72–1.85 Å, 1 Li at 1.93 Å
O ×4 at 0.4304 0.2543 0.8466; neighbours 2 Ge at 1.73–1.89 Å, 1 Li at 1.93 Å
O ×4 at 0.4287 0.6990 0.6767; neighbours 2 Ge at 1.74–1.86 Å, 1 Li at 2.01 Å
O ×4 at 0.3349 0.2435 0.6037; neighbours 2 Ge at 1.73–1.86 Å, 1 Li at 1.95 Å
O ×4 at 0.2580 0.7072 0.6827; neighbours 2 Ge at 1.73–1.87 Å, 1 Li at 1.88 Å
O ×4 at 0.2634 0.2442 0.8558; neighbours 2 Ge at 1.73–1.88 Å, 1 Li at 1.89 Å
O ×4 at 0.1451 0.1674 0.6279; neighbours 2 Ge at 1.78 Å, 1 Li at 2.09 Å
O ×4 at 0.1253 0.8432 0.8830; neighbours 2 Ge at 1.78 Å
O ×4 at 0.0043 0.8421 0.5412; neighbours 2 Ge at 1.77 Å, 1 Li at 2.08 Å
Volume 168.8 Å³ per formula unit, formation energy -3023 kJ/mol

---

### Rb3TlTi4P4O20
Space group P2_1 (No. 4), 64 atoms in the conventional cell
Cell: a = 6.466 Å, b = 10.552 Å, c = 12.911 Å, β = 90.05 °
Rb ×2 at 0.2178 0.1793 0.1170; neighbours 9 O at 2.75–3.44 Å
Rb ×2 at 0.8087 0.9302 0.1052; neighbours 10 O at 2.75–3.71 Å
Rb ×2 at 0.3134 0.4295 0.3963; neighbours 10 O at 2.76–3.74 Å
Ti ×2 at 0.0012 0.9993 0.3731; neighbours 6 O at 1.72–2.14 Å
Ti ×2 at 0.5017 0.4995 0.1272; neighbours 6 O at 1.73–2.14 Å
Ti ×2 at 0.2320 0.7479 0.2475; neighbours 6 O at 1.74–2.08 Å
Ti ×2 at 0.7321 0.2476 0.2526; neighbours 6 O at 1.74–2.08 Å
Tl ×2 at 0.7213 0.6785 0.3800; neighbours 7 O at 2.75–3.06 Å
P ×2 at 0.9993 0.4867 0.1807; neighbours 4 O at 1.53 Å
P ×2 at 0.4983 0.9869 0.3188; neighbours 4 O at 1.53–1.55 Å
P ×2 at 0.1664 0.7410 0.4991; neighbours 4 O at 1.52–1.55 Å
P ×2 at 0.6665 0.2408 0.0007; neighbours 4 O at 1.52–1.55 Å
O ×2 at 0.0187 0.8517 0.4861; neighbours 1 P at 1.52 Å, 1 Ti at 2.14 Å, 1 Rb at 2.76 Å, 1 Tl at 2.99 Å
O ×2 at 0.5201 0.3521 0.0138; neighbours 1 P at 1.52 Å, 1 Ti at 2.14 Å, 2 Rb at 2.75–2.99 Å
O ×2 at 0.3059 0.7601 0.5946; neighbours 1 P at 1.54 Å, 1 Ti at 1.99 Å, 1 Rb at 3.04 Å
O ×2 at 0.8072 0.2600 0.9057; neighbours 1 P at 1.54 Å, 1 Ti at 2.00 Å, 1 Rb at 3.07 Å
O ×2 at 0.8103 0.5144 0.1128; neighbours 1 P at 1.53 Å, 1 Ti at 2.01 Å, 1 Rb at 3.44 Å
O ×2 at 0.3089 0.0135 0.3864; neighbours 1 P at 1.53 Å, 1 Ti at 2.00 Å
O ×2 at 0.9588 0.3712 0.2514; neighbours 1 P at 1.55 Å, 1 Ti at 1.96 Å, 2 Rb at 3.02–3.15 Å
O ×2 at 0.4572 0.8721 0.2471; neighbours 1 P at 1.55 Å, 1 Ti at 1.96 Å, 1 Rb at 2.98 Å
O ×2 at 0.4570 0.6102 0.2230; neighbours 2 Ti at 1.73–2.08 Å, 1 Tl at 2.75 Å, 1 Rb at 3.08 Å
O ×2 at 0.9555 0.1095 0.2774; neighbours 2 Ti at 1.72–2.08 Å, 2 Rb at 2.78–3.07 Å
O ×2 at 0.5382 0.3562 0.2219; neighbours 2 Ti at 1.74–1.96 Å, 2 Rb at 2.79–3.10 Å
O ×2 at 0.0363 0.8554 0.2779; neighbours 2 Ti at 1.74–1.97 Å, 1 Rb at 2.78 Å, 1 Tl at 3.06 Å
O ×2 at 0.0429 0.6000 0.2525; neighbours 1 P at 1.54 Å, 1 Ti at 1.98 Å, 1 Tl at 2.78 Å, 1 Rb at 3.12 Å
O ×2 at 0.5422 0.1004 0.2478; neighbours 1 P at 1.54 Å, 1 Ti at 1.98 Å, 2 Rb at 2.82–3.10 Å
O ×2 at 0.0399 0.6172 0.5123; neighbours 1 P at 1.55 Å, 1 Ti at 1.95 Å, 1 Tl at 2.75 Å, 1 Rb at 3.05 Å
O ×2 at 0.5385 0.1179 0.9869; neighbours 1 P at 1.55 Å, 1 Ti at 1.95 Å, 2 Rb at 2.75–3.05 Å
O ×2 at 0.1901 0.4580 0.1145; neighbours 1 P at 1.53 Å, 1 Ti at 2.07 Å, 3 Rb at 2.85–3.74 Å
O ×2 at 0.6891 0.9569 0.3849; neighbours 1 P at 1.53 Å, 1 Ti at 2.07 Å, 2 Rb at 2.84–3.71 Å, 1 Tl at 2.95 Å
O ×2 at 0.2981 0.7212 0.4010; neighbours 1 P at 1.54 Å, 1 Ti at 2.05 Å, 1 Tl at 2.79 Å, 1 Rb at 3.08 Å
O ×2 at 0.7981 0.2199 0.0988; neighbours 1 P at 1.54 Å, 1 Ti at 2.05 Å, 2 Rb at 2.76–3.06 Å
Volume 440.5 Å³ per formula unit, formation energy -8718 kJ/mol

---

### Hg2SeO3
Space group Ibam (No. 72), 48 atoms in the conventional cell
Cell: a = 10.331 Å, b = 11.903 Å, c = 7.725 Å
Hg ×16 at 0.6706 0.8937 0.7448; neighbours 3 O at 2.21–2.52 Å, 1 Hg at 2.53 Å
Se ×8 at 0.4674 0.7005 0.0000; neighbours 3 O at 1.68–1.71 Å
O ×16 at 0.3639 0.2827 0.6709; neighbours 1 Se at 1.71 Å, 2 Hg at 2.21–2.48 Å
O ×8 at 0.5400 0.8265 0.0000; neighbours 1 Se at 1.68 Å, 2 Hg at 2.52 Å
Volume 118.7 Å³ per formula unit, formation energy -395 kJ/mol

---

### Cu3Mo8Br2O23
Space group Pbcm (No. 57), 144 atoms in the conventional cell
Cell: a = 3.994 Å, b = 22.934 Å, c = 21.629 Å
Cu ×4 at 0.5000 0.0000 0.5000; neighbours 2 Br at 2.29 Å
Cu ×8 at 0.9411 0.0258 0.5902; neighbours 2 O at 1.97–2.07 Å, 2 Br at 2.40–2.52 Å
Mo ×4 at 0.9289 0.8259 0.7500; neighbours 7 O at 1.70–2.29 Å
Mo ×4 at 0.1021 0.9657 0.7500; neighbours 6 O at 1.70–2.30 Å, 1 Mo at 2.56 Å
Mo ×8 at 0.0919 0.8716 0.6057; neighbours 6 O at 1.73–2.28 Å
Mo ×8 at 0.0901 0.7119 0.6616; neighbours 6 O at 1.71–2.29 Å
Mo ×4 at 0.0938 0.0775 0.7500; neighbours 6 O at 1.70–2.31 Å, 1 Mo at 2.56 Å
Mo ×4 at 0.9150 0.7500 0.5000; neighbours 6 O at 1.69–2.30 Å
Br ×8 at 0.4594 0.0818 0.5601; neighbours 3 Cu at 2.29–2.52 Å
O ×4 at 0.5029 0.8262 0.7500; neighbours 2 Mo at 1.70–2.29 Å
O ×8 at 0.0059 0.7990 0.6646; neighbours 3 Mo at 1.97–2.12 Å
O ×4 at 0.0049 0.7394 0.7500; neighbours 3 Mo at 2.01–2.04 Å
O ×8 at 0.0069 0.8957 0.6954; neighbours 3 Mo at 2.01–2.05 Å
O ×4 at 0.5275 0.9601 0.7500; neighbours 2 Mo at 1.70–2.30 Å
O ×8 at 0.0042 0.0210 0.6852; neighbours 2 Mo at 1.93 Å, 1 Cu at 2.07 Å
O ×8 at 0.5220 0.8671 0.6117; neighbours 2 Mo at 1.73–2.28 Å
O ×8 at 0.0260 0.9418 0.5788; neighbours 1 Mo at 1.73 Å, 1 Cu at 1.97 Å
O ×8 at 0.0089 0.8243 0.5397; neighbours 2 Mo at 1.82–1.94 Å
O ×8 at 0.5174 0.7157 0.6640; neighbours 2 Mo at 1.71–2.29 Å
O ×8 at 0.0062 0.6391 0.6855; neighbours 2 Mo at 1.78–2.02 Å
O ×8 at 0.0061 0.7125 0.5796; neighbours 2 Mo at 1.80–1.96 Å
O ×4 at 0.5175 0.0854 0.7500; neighbours 2 Mo at 1.70–2.31 Å
O ×4 at 0.4915 0.7500 0.5000; neighbours 2 Mo at 1.69–2.30 Å
Volume 495.3 Å³ per formula unit, formation energy -6119 kJ/mol

---

### KFeAs2O7
Space group P-1 (No. 2), 44 atoms in the conventional cell
Cell: a = 7.606 Å, b = 8.349 Å, c = 10.064 Å, α = 89.35 °, β = 89.71 °, γ = 73.72 °
K ×2 at 0.1570 0.4627 0.6763; neighbours 11 O at 2.70–3.31 Å
K ×2 at 0.8185 0.0581 0.1763; neighbours 10 O at 2.69–3.43 Å
Fe ×2 at 0.7659 0.2664 0.5926; neighbours 6 O at 1.94–2.07 Å
Fe ×2 at 0.7677 0.7719 0.9005; neighbours 6 O at 1.99–2.02 Å
As ×2 at 0.1269 0.6648 0.1033; neighbours 4 O at 1.65–1.75 Å
As ×2 at 0.5610 0.6772 0.6456; neighbours 4 O at 1.65–1.75 Å
As ×2 at 0.4521 0.7951 0.1338; neighbours 4 O at 1.66–1.76 Å
As ×2 at 0.8440 0.8536 0.5755; neighbours 4 O at 1.65–1.75 Å
O ×2 at 0.3315 0.9793 0.0747; neighbours 1 As at 1.66 Å, 1 Fe at 2.02 Å, 1 K at 2.83 Å
O ×2 at 0.1067 0.4740 0.1209; neighbours 1 As at 1.65 Å, 1 Fe at 2.02 Å, 1 K at 2.80 Å
O ×2 at 0.4493 0.7593 0.2976; neighbours 1 As at 1.67 Å, 1 Fe at 2.03 Å, 1 K at 3.06 Å
O ×2 at 0.2715 0.4973 0.3718; neighbours 1 As at 1.66 Å, 1 Fe at 1.95 Å, 2 K at 3.21 Å
O ×2 at 0.6695 0.7387 0.0821; neighbours 1 As at 1.67 Å, 1 Fe at 2.02 Å, 2 K at 3.03–3.33 Å
O ×2 at 0.0814 0.7794 0.2415; neighbours 1 As at 1.68 Å, 1 Fe at 2.01 Å, 2 K at 2.69–3.17 Å
O ×2 at 0.4541 0.2445 0.2009; neighbours 1 As at 1.67 Å, 1 Fe at 2.01 Å, 1 K at 2.78 Å
O ×2 at 0.1877 0.9548 0.4827; neighbours 1 As at 1.65 Å, 1 Fe at 1.94 Å, 1 K at 3.43 Å
O ×2 at 0.3680 0.1816 0.4558; neighbours 2 As at 1.75 Å, 1 K at 3.31 Å
O ×2 at 0.0001 0.7825 0.9847; neighbours 1 As at 1.67 Å, 1 Fe at 1.99 Å, 2 K at 2.69–3.03 Å
O ×2 at 0.1059 0.1801 0.2642; neighbours 1 As at 1.66 Å, 1 Fe at 2.00 Å, 2 K at 2.81–3.15 Å
O ×2 at 0.3604 0.6665 0.5896; neighbours 1 As at 1.65 Å, 1 Fe at 2.07 Å, 2 K at 2.74–3.32 Å
O ×2 at 0.6469 0.3487 0.9403; neighbours 2 As at 1.75 Å, 1 K at 3.37 Å
O ×2 at 0.9975 0.7113 0.4896; neighbours 1 As at 1.66 Å, 1 Fe at 2.03 Å, 2 K at 2.70–2.80 Å
Volume 153.3 Å³ per formula unit, formation energy -1813 kJ/mol